Crystal structure (calculated, ±0.03 eV per atom)

Cu19Se11
Space group P1 (No. 1), 30 atoms in the conventional cell
Cell: a = 3.843 Å, b = 4.070 Å, c = 36.843 Å, α = 89.62 °, β = 87.30 °, γ = 63.45 °
Cu ×1 at 0.0704 0.1757 0.8875
Cu ×1 at 0.4299 0.5489 0.8349
Cu ×1 at 0.3729 0.7370 0.7696
Cu ×1 at 0.7216 0.0934 0.7428
Cu ×1 at 0.1109 0.4625 0.6603
Cu ×1 at 0.0380 0.6854 0.5969
Cu ×1 at 0.3832 0.0412 0.5720
Cu ×1 at 0.7522 0.4323 0.4868
Cu ×1 at 0.7901 0.5247 0.3623
Cu ×1 at 0.1388 0.8861 0.2720
Cu ×1 at 0.1126 0.8100 0.4097
Cu ×1 at 0.6496 0.2016 0.1751
Cu ×1 at 0.4646 0.1668 0.3207
Cu ×1 at 0.0081 0.0666 0.0421
Cu ×1 at 0.9873 0.4660 0.2261
Cu ×1 at 0.2212 0.7466 0.1389
Cu ×1 at 0.6880 0.2082 0.1051
Cu ×1 at 0.3428 0.4414 0.0180
Cu ×1 at 0.6600 0.8177 0.9910
Se ×1 at 0.9875 0.1884 0.9782
Se ×1 at 0.3925 0.5408 0.8986
Se ×1 at 0.7602 0.9247 0.8095
Se ×1 at 0.0660 0.4448 0.7241
Se ×1 at 0.4381 0.8398 0.6390
Se ×1 at 0.7261 0.3923 0.5534
Se ×1 at 0.0868 0.7916 0.4730
Se ×1 at 0.4524 0.1638 0.3851
Se ×1 at 0.8056 0.5207 0.2908
Se ×1 at 0.3085 0.8322 0.1999
Se ×1 at 0.0561 0.5806 0.0826
Volume 515.0 Å³ per formula unit, formation energy -4.25 eV per formula unit